# NaBa3X3Si6O20, X = Nd, Sm, Eu and Gd, space group Ama2 (No. 40) (calculated, machine-learned potential, ±0.03 eV/atom)

compound        a (Å)   b (Å)   c (Å)  X–O distance (Å)  formation energy (eV/atom)
NaBa3Nd3Si6O20  14.775  24.087  5.560  2.30              -3.438
NaBa3Sm3Si6O20  14.724  23.941  5.538  2.28              -3.441
NaBa3Eu3Si6O20  14.707  23.875  5.530  2.27              -3.362
NaBa3Gd3Si6O20  14.691  23.812  5.516  2.26              -3.447